## Relaxed crystal structures (computed, ±0.03 eV per atom)

### SrMg30CO32
Space group P4mm (No. 99), 64 atoms in the conventional cell
Cell: a = 8.520 Å, c = 8.402 Å
Sr ×1; neighbours 6 O at 2.21–2.42 Å
Mg ×2; neighbours 6 O at 1.97–2.16 Å
Mg ×2; neighbours 6 O at 1.99–2.15 Å
Mg ×1; neighbours 6 O at 2.08–2.12 Å
Mg ×1; neighbours 6 O at 2.08–2.12 Å
Mg ×4; neighbours 6 O at 1.93–2.37 Å
Mg ×4; neighbours 6 O at 2.07–2.22 Å
Mg ×4; neighbours 6 O at 2.08–2.17 Å
Mg ×4; neighbours 6 O at 2.10–2.14 Å
Mg ×4; neighbours 6 O at 2.09–2.17 Å
Mg ×4; neighbours 6 O at 2.09–2.15 Å
C ×1; neighbours 1 O at 1.22 Å
O ×4; neighbours 5 Mg at 1.97–2.22 Å, 1 Sr at 2.30 Å
O ×4; neighbours 5 Mg at 1.99–2.12 Å
O ×4; neighbours 6 Mg at 2.09–2.16 Å
O ×4; neighbours 6 Mg at 2.08–2.15 Å
O ×4; neighbours 6 Mg at 2.11–2.17 Å
O ×4; neighbours 6 Mg at 2.09–2.13 Å
O ×1; neighbours 1 C at 1.22 Å, 4 Mg at 2.37 Å, 1 Sr at 2.42 Å
O ×1; neighbours 4 Mg at 2.09 Å, 1 Sr at 2.21 Å
O ×2; neighbours 6 Mg at 1.93–2.15 Å
O ×2; neighbours 6 Mg at 2.05–2.17 Å
O ×1; neighbours 6 Mg at 2.11 Å
O ×1; neighbours 6 Mg at 2.08–2.14 Å
Volume 609.9 Å³ per formula unit, formation energy −187.59 eV per formula unit

### SrMg6CO8
Space group P1 (No. 1), 16 atoms in the conventional cell
Cell: a = 4.121 Å, b = 4.127 Å, c = 10.411 Å, α = 81.71 °, β = 88.90 °, γ = 89.69 °
Sr ×1; neighbours 6 O at 2.41–3.28 Å
Mg ×1; neighbours 6 O at 2.06–2.37 Å
Mg ×1; neighbours 6 O at 2.05–2.15 Å
Mg ×1; neighbours 6 O at 2.06–2.30 Å
Mg ×1; neighbours 6 O at 2.06–2.42 Å
Mg ×1; neighbours 5 O at 2.06–2.10 Å
Mg ×1; neighbours 5 O at 1.99–2.09 Å
C ×1; neighbours 2 O at 1.29 Å
O ×1; neighbours 5 Mg at 2.06–2.09 Å, 1 Sr at 3.28 Å
O ×1; neighbours 5 Mg at 2.06–2.37 Å, 1 Sr at 2.74 Å
O ×1; neighbours 5 Mg at 2.05–2.08 Å
O ×1; neighbours 5 Mg at 2.06–2.15 Å
O ×1; neighbours 1 C at 1.29 Å, 1 Mg at 2.15 Å, 2 Sr at 2.45–2.62 Å
O ×1; neighbours 6 Mg at 2.06–2.30 Å
O ×1; neighbours 1 C at 1.29 Å, 2 Sr at 2.41–2.56 Å, 1 Mg at 2.42 Å
O ×1; neighbours 6 Mg at 1.99–2.10 Å
Volume 175.2 Å³ per formula unit, formation energy −42.82 eV per formula unit

### SrMg6CO8
Space group Cm (No. 8), 32 atoms in the conventional cell
Cell: a = 5.811 Å, b = 5.872 Å, c = 10.574 Å, β = 90.57 °
Sr ×2; neighbours 5 O at 2.38–2.48 Å
Mg ×2; neighbours 5 O at 1.99–2.07 Å
Mg ×2; neighbours 6 O at 2.02–2.19 Å
Mg ×4; neighbours 6 O at 2.06–2.15 Å
Mg ×4; neighbours 5 O at 2.06–2.20 Å
C ×2; neighbours 3 O at 1.44–1.54 Å
O ×2; neighbours 1 C at 1.54 Å, 4 Mg at 2.09–2.11 Å
O ×2; neighbours 4 Mg at 2.18–2.20 Å, 1 Sr at 2.48 Å
O ×2; neighbours 6 Mg at 1.99–2.07 Å
O ×2; neighbours 5 Mg at 2.02–2.07 Å
O ×4; neighbours 3 Mg at 2.06 Å, 2 Sr at 2.38 Å
O ×4; neighbours 1 C at 1.44 Å, 4 Mg at 2.09–2.19 Å
Volume 180.4 Å³ per formula unit, formation energy −40.47 eV per formula unit

### Mg6TiCO8
Space group Pm (No. 6), 16 atoms in the conventional cell
Cell: a = 4.110 Å, b = 9.002 Å, c = 4.136 Å, β = 91.13 °
Mg ×1; neighbours 6 O at 2.06–2.36 Å
Mg ×1; neighbours 6 O at 2.04–2.33 Å
Mg ×2; neighbours 6 O at 2.07–2.43 Å
Mg ×2; neighbours 6 O at 2.05–2.37 Å
Ti ×1; neighbours 6 O at 1.93–2.07 Å
C ×1; neighbours 2 O at 1.44 Å
O ×2; neighbours 1 Ti at 1.93 Å, 4 Mg at 2.11–2.12 Å
O ×2; neighbours 6 Mg at 2.05–2.36 Å
O ×1; neighbours 2 Ti at 2.05–2.06 Å, 4 Mg at 2.07–2.43 Å
O ×1; neighbours 1 C at 1.44 Å, 4 Mg at 2.05–2.33 Å
O ×1; neighbours 4 Mg at 2.06–2.37 Å, 2 Ti at 2.06 Å
O ×1; neighbours 1 C at 1.45 Å, 4 Mg at 2.04–2.23 Å
Volume 153.0 Å³ per formula unit, formation energy −40.29 eV per formula unit